Lattice parameter a in Å of AXGe3, P6_3/mmc (computed, machine-learned potential, ±0.7%)

A \ X	Ti	V	Cr
La	6.27	6.22	6.15
Ce	6.23		6.10
Pr	6.23	6.17	6.09
Nd		6.16	6.08


Polymorphs of Ge (±0.6 kJ/mol)

A) Fd-3m, 26.6 Å³ per formula unit, relative energy 37.6 kJ/mol; a = 15.349 Å; origin choice 2
   Ge (0.125, 0.625, 0.125): no near neighbours
   Ge (0.510, 0.510, 0.740): 3 Ge at 2.39 Å
   Ge (0.378, 0.184, 0.566): 4 Ge at 2.39–2.55 Å

B) Fd-3m, 22.5 Å³ per formula unit, relative energy 0.0 kJ/mol; a = 5.646 Å; origin choice 2
   Ge (0.125, 0.125, 0.125): 4 Ge at 2.44 Å

C) Ia-3, 20.6 Å³ per formula unit, relative energy 13.6 kJ/mol; a = 6.911 Å
   Ge (0.351, 0.649, 0.149): 4 Ge at 2.42–2.49 Å

D) P6/mmm, 18.4 Å³ per formula unit, relative energy 30.1 kJ/mol; a = 2.840 Å, c = 2.636 Å
   Ge (0.000, 0.000, 0.500): 8 Ge at 2.64–2.84 Å